# SmGaSb2 polymorphs (calculated, ±7 meV/atom)

a) P4/mmm, 114.0 Å³ per formula unit, energy above the lowest 302 meV/atom; a = 4.277 Å, c = 6.230 Å
   Sm (0.000, 0.000, 0.500): 6 Sb at 3.02–3.11 Å, 4 Sm at 4.28 Å
   Ga (0.500, 0.500, 0.000): 6 Sb at 3.02–3.11 Å
   Sb (0.500, 0.500, 0.500): 4 Sm at 3.02 Å, 2 Ga at 3.11 Å
   Sb (0.000, 0.000, 0.000): 4 Ga at 3.02 Å, 2 Sm at 3.11 Å
b) C222_1, 101.1 Å³ per formula unit, energy above the lowest 0 meV/atom; a = 4.258 Å, b = 22.080 Å, c = 4.303 Å
   Sm (0.000, 0.637, 0.750): 8 Sb at 3.18–3.28 Å, 2 Ga at 3.29 Å, 4 Sm at 4.26–4.30 Å
   Ga (0.658, 0.000, 0.500): 2 Ga at 2.54 Å, 2 Sb at 2.74 Å, 2 Sm at 3.29 Å
   Sb (0.500, 0.750, 0.750): 4 Sb at 3.03 Å, 4 Sm at 3.28 Å
   Sb (0.500, 0.593, 0.250): 2 Ga at 2.74 Å, 4 Sm at 3.18 Å

# SmTiGe polymorphs (±0.5 kcal/mol)

A) P4/nmm, 64.6 Å³ per formula unit, relative energy 0.0 kcal/mol
   Sm: 5 Ge at 3.01–3.26 Å, 4 Ti at 3.38 Å, 8 Sm at 3.73–4.08 Å
   Ti: 4 Ge at 2.73 Å, 4 Ti at 2.88 Å, 4 Sm at 3.38 Å
   Ge: 4 Ti at 2.73 Å, 5 Sm at 3.01–3.26 Å
B) I4/mmm, 64.6 Å³ per formula unit, relative energy 1.4 kcal/mol
   Sm: 5 Ge at 3.01–3.21 Å, 4 Ti at 3.41 Å, 8 Sm at 3.71–4.07 Å
   Ti: 4 Ge at 2.75 Å, 4 Ti at 2.88 Å, 4 Sm at 3.41 Å
   Ge: 4 Ti at 2.75 Å, 5 Sm at 3.01–3.21 Å

# Crystal structure (±1.2 kcal/mol per atom)

Sm2Co16Ge
Space group R3m (No. 160), 57 atoms in the conventional cell
Cell: a = 8.356 Å, c = 12.148 Å
Sm ×3 at 0.3333 0.6667 0.0106; neighbours 19 Co at 2.97–3.21 Å, 4 Sm at 3.75–4.83 Å
Sm ×3 at 0.3333 0.6667 0.3189; neighbours 18 Co at 2.97–3.29 Å, 1 Ge at 3.03 Å, 4 Sm at 3.75–4.83 Å
Co ×18 at 0.0001 0.2894 0.0013; neighbours 9 Co at 2.37–2.68 Å, 1 Ge at 2.70 Å, 2 Sm at 2.99 Å
Co ×9 at 0.9991 0.4996 0.1520; neighbours 8 Co at 2.43–2.55 Å, 1 Ge at 2.61 Å, 3 Sm at 2.97–3.16 Å
Co ×9 at 0.6701 0.8350 0.1795; neighbours 9 Co at 2.39–2.59 Å, 3 Sm at 2.97–3.19 Å
Co ×9 at 0.6630 0.8315 0.8343; neighbours 9 Co at 2.37–2.53 Å, 1 Ge at 2.57 Å, 2 Sm at 3.21–3.29 Å
Co ×3 at 0.3333 0.6667 0.7639; neighbours 1 Ge at 2.38 Å, 12 Co at 2.53–2.68 Å, 1 Sm at 3.00 Å
Ge ×3 at 0.3333 0.6667 0.5681; neighbours 13 Co at 2.38–2.70 Å, 1 Sm at 3.03 Å
Volume 244.9 Å³ per formula unit, formation energy -39 kcal/mol

# Sm2JGe6 (Cm), J = Cu, Ag and Au (±5 kJ/mol per atom)

| compound | a (Å) | b (Å) | c (Å) | β (°) | volume per formula unit (Å³) | formation energy (kJ/mol) |
| --- | --- | --- | --- | --- | --- | --- |
| Sm2CuGe6 | 21.324 | 4.001 | 4.166 | 90.5 | 177.7 | -439 |
| Sm2AgGe6 | 21.717 | 4.000 | 4.330 | 90.3 | 188.1 | -356 |
| Sm2AuGe6 | 21.730 | 4.017 | 4.291 | 90.5 | 187.3 | -415 |

# Crystal structures (±1.5 kcal/mol per atom)

### SmTiGe
Space group I4/mmm (No. 139), 12 atoms in the conventional cell
Cell: a = 4.072 Å, c = 15.590 Å
Sm ×4 at 0.0000 0.0000 0.6751
Ti ×4 at 0.5000 0.0000 0.5000
Ge ×4 at 0.5000 0.5000 0.6186
Volume 64.6 Å³ per formula unit, formation energy -50 kcal/mol

---

### Li3V2O4F2
Space group P-1 (No. 2), 22 atoms in the conventional cell
Cell: a = 5.758 Å, b = 5.761 Å, c = 7.602 Å, α = 71.62 °, β = 82.65 °, γ = 62.54 °
Li ×2 at 0.4221 0.6129 0.6320
Li ×2 at 0.5701 0.9062 0.3531
Li ×2 at 0.0569 0.3288 0.3977
V ×2 at 0.2466 0.2474 0.0033
V ×2 at 0.2500 0.7477 0.0044
O ×2 at 0.5698 0.1479 0.8571
O ×2 at 0.0825 0.6367 0.8564
O ×2 at 0.5807 0.6557 0.8546
O ×2 at 0.0911 0.1488 0.8633
F ×2 at 0.2801 0.9798 0.5082
F ×2 at 0.7377 0.5312 0.4885
Volume 106.2 Å³ per formula unit, formation energy -687 kcal/mol

---

### LiAc2Tl
Space group Fm-3m (No. 225), 16 atoms in the conventional cell
Cell: a = 8.074 Å
Li ×4 at 0.0000 0.5000 0.0000
Ac ×8 at 0.2500 0.2500 0.7500
Tl ×4 at 0.0000 0.0000 0.0000
Volume 131.6 Å³ per formula unit, formation energy -24 kcal/mol

---

### KNa2Li3Cr2Si12O30
Space group P6/mcc (No. 192), 100 atoms in the conventional cell
Cell: a = 10.007 Å, c = 13.972 Å
K ×2 at 0.0000 0.0000 0.2500
Na ×4 at 0.3333 0.6667 0.5000
Li ×6 at 0.0000 0.5000 0.2500
Cr ×4 at 0.6667 0.3333 0.7500
Si ×24 at 0.1200 0.7635 0.3863
O ×12 at 0.7416 0.6030 0.5000
O ×24 at 0.6553 0.1654 0.8300
O ×24 at 0.0545 0.7770 0.8613
Volume 605.9 Å³ per formula unit, formation energy -3439 kcal/mol

---

### Tb2Co14B
Space group P4_2/mnm (No. 136), 68 atoms in the conventional cell
Cell: a = 8.552 Å, c = 11.615 Å
Tb ×4 at 0.2240 0.7760 0.5000
Tb ×4 at 0.6448 0.6448 0.5000
Co ×4 at 0.0000 0.5000 0.5000
Co ×4 at 0.5000 0.5000 0.1178
Co ×8 at 0.1821 0.8179 0.2539
Co ×8 at 0.4011 0.5989 0.2982
Co ×16 at 0.1409 0.5372 0.3228
Co ×16 at 0.9315 0.7234 0.3745
B ×4 at 0.8777 0.8777 0.5000
Volume 212.3 Å³ per formula unit, formation energy -57 kcal/mol

---

### TlIn2GaSe4
Space group I222 (No. 23), 16 atoms in the conventional cell
Cell: a = 6.587 Å, b = 7.942 Å, c = 7.962 Å
Tl ×2 at 0.0000 0.5000 0.5000
In ×2 at 0.0000 0.0000 0.5000
In ×2 at 0.5000 0.5000 0.5000
Ga ×2 at 0.5000 0.0000 0.5000
Se ×8 at 0.2678 0.1694 0.3312
Volume 208.3 Å³ per formula unit, formation energy -111 kcal/mol

---

### Sr2BiNbO6
Space group Fm-3m (No. 225), 40 atoms in the conventional cell
Cell: a = 8.459 Å
Sr ×8 at 0.2500 0.2500 0.2500
Nb ×4 at 0.0000 0.0000 0.5000
Bi ×4 at 0.5000 0.5000 0.0000
O ×24 at 0.2675 0.0000 0.0000
Volume 151.3 Å³ per formula unit, formation energy -590 kcal/mol

---

### Fe3As2O8
Space group P-1 (No. 2), 13 atoms in the conventional cell
Cell: a = 4.519 Å, b = 4.672 Å, c = 8.101 Å, α = 73.56 °, β = 88.64 °, γ = 87.23 °
Fe ×2 at 0.5023 0.8170 0.3630
Fe ×1 at 0.0000 0.0000 0.0000
As ×2 at 0.0036 0.3492 0.2973
O ×2 at 0.7503 0.1225 0.4113
O ×2 at 0.1829 0.3364 0.8193
O ×2 at 0.1930 0.1481 0.1806
O ×2 at 0.7472 0.5357 0.5888
Volume 163.8 Å³ per formula unit, formation energy -446 kcal/mol

# Sm3Ge5 polymorphs (±7 meV/atom)

1) Fdd2, 175.6 Å³ per formula unit, relative energy 0 meV/atom
   Sm: 10 Ge at 3.00–3.40 Å, 8 Sm at 3.96–4.16 Å
   Sm: 10 Ge at 2.98–3.42 Å, 8 Sm at 3.96–4.16 Å
   Ge: 2 Ge at 2.53–2.59 Å, 6 Sm at 2.98–3.42 Å
   Ge: 3 Ge at 2.53–2.59 Å, 6 Sm at 3.03–3.20 Å
   Ge: 2 Ge at 2.56 Å, 6 Sm at 3.00–3.31 Å

2) P-62c, 175.0 Å³ per formula unit, relative energy 5 meV/atom
   Sm: 10 Ge at 2.99–3.45 Å, 8 Sm at 3.94–4.23 Å
   Ge: 2 Ge at 2.55 Å, 6 Sm at 2.99–3.45 Å
   Ge: 3 Ge at 2.55 Å, 6 Sm at 3.11 Å
   Ge: 3 Ge at 2.55 Å, 6 Sm at 3.14 Å